Crystal structure (computed, machine-learned potential, ±0.03 eV/atom)

CuLaNb2ClO7
Space group P4/mmm (No. 123), 12 atoms in the conventional cell
Cell: a = 3.850 Å, c = 11.718 Å
La ×1 at 0.5000 0.5000 0.0000; neighbours 12 O at 2.64–2.72 Å
Nb ×2 at 0.0000 0.0000 0.8079; neighbours 6 O at 1.77–2.25 Å
Cu ×1 at 0.0000 0.0000 0.5000; neighbours 2 O at 1.84 Å, 4 Cl at 2.72 Å
Cl ×1 at 0.5000 0.5000 0.5000; neighbours 4 Cu at 2.72 Å
O ×4 at 0.5000 0.0000 0.1546; neighbours 2 Nb at 1.97 Å, 2 La at 2.64 Å
O ×2 at 0.0000 0.0000 0.6569; neighbours 1 Nb at 1.77 Å, 1 Cu at 1.84 Å
O ×1 at 0.0000 0.0000 0.0000; neighbours 2 Nb at 2.25 Å, 4 La at 2.72 Å
Volume 173.7 Å³ per formula unit, formation energy −2.663 eV/atom
Same arrangement of atoms: CuLaTa2BrO7, CuLaNb2BrO7, CuLaTa2ClO7